MgTiW2O8 polymorphs (computed, ±1.9 kcal/mol)

a) P1, 146.4 Å³ per formula unit, energy above the lowest 8.6 kcal/mol; a = 5.006 Å, b = 5.144 Å, c = 6.144 Å, α = 74.8 °, β = 89.8 °, γ = 74.1 °
   Mg: 4 O at 1.92–2.02 Å
   Ti: 6 O at 1.90–2.15 Å, 1 W at 2.68 Å
   W: 6 O at 1.74–2.32 Å, 0 to 1 Ti at 2.68 Å
   O: 1 to 2 W at 1.74–2.32 Å, 0 to 1 Mg at 1.92–2.02 Å, 0 to 1 Ti at 1.90–2.15 Å

b) P1, 144.5 Å³ per formula unit, energy above the lowest 0.0 kcal/mol; a = 4.941 Å, b = 5.126 Å, c = 5.992 Å, α = 104.7 °, β = 91.6 °, γ = 99.1 °
   Mg: 4 O at 1.95–1.98 Å
   Ti: 6 O at 1.82–2.08 Å
   W: 6 O at 1.74–2.20 Å, 1 W at 2.64 Å
   O: 1 to 2 W at 1.74–2.20 Å, 0 to 1 Mg at 1.95–1.98 Å, 0 to 1 Ti at 1.82–2.08 Å

---

MgTl3 polymorphs (±7 meV/atom)

a) P6_3/mmc, 103.1 Å³ per formula unit, relative energy 7 meV/atom
   Mg: 12 Tl at 3.29–3.33 Å
   Tl: 8 Tl at 3.26–3.35 Å, 4 Mg at 3.29–3.33 Å

b) Fm-3m, 104.0 Å³ per formula unit, relative energy 30 meV/atom
   Mg: 8 Tl at 3.23 Å
   Tl: 4 Tl at 3.23 Å, 4 Mg at 3.23 Å
   Tl: 8 Tl at 3.23 Å

c) I4/mmm, 102.3 Å³ per formula unit, relative energy 0 meV/atom
   Mg: 12 Tl at 3.26–3.33 Å
   Tl: 4 Mg at 3.26 Å, 8 Tl at 3.33 Å
   Tl: 8 Tl at 3.26–3.33 Å, 4 Mg at 3.33 Å

---

MgTm5 polymorphs (±4 kJ/mol)

1) Amm2, 172.5 Å³ per formula unit, relative energy 0.0 kJ/mol; a = 5.527 Å, b = 3.499 Å, c = 17.843 Å
   Tm (0.000, 0.500, 0.500): 12 Tm at 3.41–3.50 Å
   Tm (0.000, 0.000, 0.330): 4 Mg at 3.40 Å, 10 Tm at 3.41–4.74 Å
   Tm (0.000, 0.500, 0.166): 10 Tm at 3.40–3.50 Å, 2 Mg at 3.41 Å
   Tm (0.500, 0.000, 0.445): 10 Tm at 3.41–3.50 Å, 2 Mg at 3.46 Å
   Tm (0.500, 0.000, 0.114): 12 Tm at 3.40–4.74 Å, 2 Mg at 3.40 Å
   Mg (0.500, 0.500, 0.278): 10 Tm at 3.40–3.46 Å, 2 Mg at 3.50 Å

2) R32, 171.7 Å³ per formula unit, relative energy 6.1 kJ/mol; a = 5.983 Å, c = 16.613 Å
   Tm (0.000, 0.662, 0.000): 2 Mg at 3.40 Å, 10 Tm at 3.41–3.50 Å
   Tm (0.333, 0.667, 0.833): 9 Tm at 3.41–3.45 Å, 3 Mg at 3.45 Å
   Mg (0.667, 0.333, 0.833): 12 Tm at 3.40–3.45 Å